Crystal structures (calculated, machine-learned potential, ±0.7 kcal/mol per atom)

### CeZrO4
Space group P4/nbm (No. 125), 12 atoms in the conventional cell, origin choice 2
Cell: a = 5.298 Å, c = 5.225 Å
Ce ×2 at 0.7500 0.7500 0.0000
Zr ×2 at 0.2500 0.7500 0.5000
O ×8 at 0.4654 0.5346 0.7439
Volume 73.3 Å³ per formula unit, formation energy −521 kcal/mol

---

### LiBiP4O12
Space group C2 (No. 5), 72 atoms in the conventional cell
Cell: a = 16.321 Å, b = 7.114 Å, c = 9.620 Å, β = 125.81 °
Li ×4 at 0.5694 0.6359 0.1766
Bi ×2 at 0.5000 0.2397 0.0000
Bi ×2 at 0.5000 0.6852 0.5000
P ×4 at 0.1387 0.5352 0.8637
P ×4 at 0.1509 0.1459 0.9535
P ×4 at 0.6434 0.9523 0.3673
P ×4 at 0.6439 0.3483 0.4485
O ×4 at 0.1315 0.1001 0.7863
O ×4 at 0.1174 0.6973 0.9373
O ×4 at 0.2438 0.5684 0.8894
O ×4 at 0.1672 0.3647 0.9922
O ×4 at 0.4289 0.9917 0.8210
O ×4 at 0.4267 0.5883 0.0188
O ×4 at 0.4362 0.9784 0.3155
O ×4 at 0.6275 0.3893 0.2812
O ×4 at 0.4317 0.4143 0.5265
O ×4 at 0.6197 0.7765 0.4209
O ×4 at 0.7495 0.9270 0.3981
O ×4 at 0.6588 0.1257 0.4821
Volume 226.5 Å³ per formula unit, formation energy −960 kcal/mol

* * *

Crystal structure (±5 kJ/mol per atom)

Ca14MnP11
Space group Iba2 (No. 45), 208 atoms in the conventional cell
Cell: a = 15.277 Å, b = 20.480 Å, c = 15.262 Å
Ca ×4 at 0.5000 0.5000 0.3516
Ca ×8 at 0.0682 0.0766 0.0463
Ca ×8 at 0.2095 0.1690 0.1710
Ca ×8 at 0.4269 0.6575 0.3421
Ca ×8 at 0.2269 0.0033 0.8699
Ca ×8 at 0.1222 0.7431 0.0263
Ca ×8 at 0.1207 0.2457 0.9766
Ca ×8 at 0.6022 0.5960 0.1773
Ca ×8 at 0.8982 0.7457 0.7503
Ca ×8 at 0.2956 0.1751 0.8190
Ca ×8 at 0.4284 0.8450 0.1536
Ca ×8 at 0.5868 0.9089 0.3219
Ca ×8 at 0.2236 0.5079 0.1268
Ca ×8 at 0.0799 0.5799 0.9597
Ca ×4 at 0.5000 0.0000 0.1473
Mn ×8 at 0.2508 0.8750 0.9987
P ×8 at 0.1129 0.9398 0.9941
P ×8 at 0.3789 0.5449 0.2234
P ×8 at 0.6202 0.6253 0.3698
P ×8 at 0.2288 0.1249 0.9792
P ×8 at 0.4729 0.7954 0.3744
P ×8 at 0.2467 0.8075 0.1353
P ×8 at 0.4746 0.7025 0.1335
P ×8 at 0.6124 0.9409 0.5041
P ×8 at 0.3793 0.9524 0.2759
P ×8 at 0.7438 0.8116 0.3607
P ×8 at 0.6109 0.8755 0.1391
Volume 596.9 Å³ per formula unit, formation energy -3106 kJ/mol